# Mixtures of solids and their lowest-energy products at 0 K (calculated, from a machine-learned potential)

OsBr4 + 2 Co → Os + 2 CoBr2   -346 ± 13 kJ/mol